CrB polymorphs (computed, ±1.3 kJ/mol)

A) I4_1/amd, 16.9 Å³ per formula unit, relative energy 0.0 kJ/mol
   Cr: 7 B at 2.17–2.29 Å, 10 Cr at 2.65–2.93 Å
   B: 2 B at 1.78 Å, 7 Cr at 2.17–2.29 Å

B) Cmcm, 16.9 Å³ per formula unit, relative energy 0.8 kJ/mol
   Cr: 7 B at 2.17–2.29 Å, 10 Cr at 2.65–2.95 Å
   B: 2 B at 1.77 Å, 7 Cr at 2.17–2.29 Å

---

Cu3BO5 polymorphs (±6 kJ/mol)

a) P2_1/c, 89.1 Å³ per formula unit, relative energy 15.4 kJ/mol
   Cu: 4 to 6 O at 1.82–2.40 Å
   B: 3 O at 1.36–1.38 Å
   O: 2 to 4 Cu at 1.82–2.40 Å, 0 to 1 B at 1.36–1.38 Å
b) P2_1/c, 88.7 Å³ per formula unit, relative energy 0.0 kJ/mol
   Cu: 4 to 6 O at 1.81–2.43 Å
   B: 3 O at 1.36–1.39 Å
   O: 0 to 1 B at 1.36–1.39 Å, 2 to 4 Cu at 1.81–2.43 Å

---

Relaxed crystal structures (±5 kJ/mol per atom)

### LiCuBO3
Space group P-6 (No. 174), 18 atoms in the conventional cell
Cell: a = 7.987 Å, c = 2.971 Å
Li ×3 at 0.6057 0.6486 0.0000; neighbours 4 O at 1.87–2.00 Å
Cu ×3 at 0.7214 0.0405 0.5000; neighbours 5 O at 2.01–2.07 Å
B ×1 at 0.6667 0.3333 0.0000; neighbours 3 O at 1.38 Å
B ×1 at 0.3333 0.6667 0.5000; neighbours 3 O at 1.38 Å
B ×1 at 0.0000 0.0000 0.0000; neighbours 3 O at 1.38 Å
O ×3 at 0.4416 0.5758 0.5000; neighbours 1 B at 1.38 Å, 2 Li at 1.87 Å, 1 Cu at 2.07 Å
O ×3 at 0.4682 0.2442 0.0000; neighbours 1 B at 1.38 Å, 1 Li at 2.00 Å, 2 Cu at 2.01 Å
O ×3 at 0.8023 0.9248 0.0000; neighbours 1 B at 1.38 Å, 1 Li at 1.97 Å, 2 Cu at 2.02 Å
Volume 54.7 Å³ per formula unit, formation energy -1158 kJ/mol
Same arrangement of atoms: LiCdBO3, LiNiBO3

### LiCuBO3
Space group Cc (No. 9), 48 atoms in the conventional cell
Cell: a = 5.207 Å, b = 8.906 Å, c = 9.341 Å, β = 92.07 °
Li ×4 at 0.1593 0.5012 0.0974; neighbours 4 O at 1.90–2.06 Å
Li ×4 at 0.8350 0.5073 0.8472; neighbours 4 O at 1.86–2.01 Å
Cu ×4 at 0.1605 0.8293 0.6208; neighbours 5 O at 1.96–2.07 Å
Cu ×4 at 0.8437 0.8316 0.8695; neighbours 5 O at 1.96–2.05 Å
B ×4 at 0.1675 0.8320 0.1243; neighbours 3 O at 1.35–1.40 Å
B ×4 at 0.3303 0.3343 0.3735; neighbours 3 O at 1.35–1.40 Å
O ×4 at 0.0912 0.8382 0.4130; neighbours 1 B at 1.40 Å, 2 Cu at 1.96–2.05 Å, 1 Li at 1.98 Å
O ×4 at 0.2752 0.6929 0.1626; neighbours 1 B at 1.40 Å, 1 Li at 1.90 Å, 2 Cu at 1.96–2.07 Å
O ×4 at 0.9101 0.8363 0.0780; neighbours 1 B at 1.39 Å, 2 Cu at 1.97–2.02 Å, 1 Li at 1.98 Å
O ×4 at 0.1847 0.5404 0.8813; neighbours 1 B at 1.35 Å, 2 Li at 1.86–2.06 Å, 1 Cu at 2.04 Å
O ×4 at 0.7228 0.6972 0.3293; neighbours 1 B at 1.40 Å, 1 Li at 1.92 Å, 2 Cu at 1.98–2.04 Å
O ×4 at 0.8093 0.5412 0.6339; neighbours 1 B at 1.35 Å, 2 Li at 1.90–2.01 Å, 1 Cu at 2.04 Å
Volume 54.1 Å³ per formula unit, formation energy -1166 kJ/mol

### Mg6CuB
Space group Pmc2_1 (No. 26), 16 atoms in the conventional cell
Cell: a = 3.044 Å, b = 10.844 Å, c = 9.093 Å
Mg ×2 at 0.0000 0.8477 0.5996; neighbours 1 B at 2.39 Å, 1 Cu at 2.67 Å, 10 Mg at 3.04–3.27 Å
Mg ×2 at 0.0000 0.4279 0.5538; neighbours 1 Cu at 2.80 Å, 12 Mg at 3.04–3.50 Å
Mg ×2 at 0.5000 0.0017 0.3616; neighbours 2 B at 2.45 Å, 2 Cu at 2.76 Å, 8 Mg at 2.89–3.27 Å
Mg ×2 at 0.5000 0.6571 0.3857; neighbours 2 B at 2.42 Å, 11 Mg at 2.99–3.50 Å
Mg ×2 at 0.5000 0.6168 0.7538; neighbours 2 Cu at 2.67 Å, 10 Mg at 3.04–3.38 Å
Mg ×2 at 0.5000 0.8241 0.1241; neighbours 2 B at 2.47 Å, 2 Cu at 2.69 Å, 7 Mg at 2.89–3.19 Å
Cu ×2 at 0.0000 0.7873 0.8837; neighbours 8 Mg at 2.67–2.80 Å, 2 Cu at 3.04 Å
B ×2 at 0.0000 0.8262 0.3377; neighbours 7 Mg at 2.39–2.47 Å
Volume 150.1 Å³ per formula unit, formation energy 123 kJ/mol

### Na3CuBSO7
Space group P2_1/m (No. 11), 26 atoms in the conventional cell
Cell: a = 5.074 Å, b = 7.120 Å, c = 8.626 Å, β = 91.51 °
Na ×2 at 0.7583 0.7500 0.4305; neighbours 6 O at 2.27–2.72 Å
Na ×4 at 0.2451 0.0049 0.2522; neighbours 7 O at 2.28–2.88 Å
Cu ×2 at 0.7699 0.2500 0.1635; neighbours 6 O at 1.93–2.37 Å
B ×2 at 0.7290 0.2500 0.4344; neighbours 3 O at 1.34–1.39 Å
S ×2 at 0.7176 0.7500 0.0835; neighbours 4 O at 1.47–1.49 Å
O ×2 at 0.2916 0.7500 0.4106; neighbours 1 B at 1.34 Å, 4 Na at 2.28–2.72 Å
O ×2 at 0.9669 0.2500 0.3579; neighbours 1 B at 1.39 Å, 1 Cu at 1.93 Å, 3 Na at 2.27–2.44 Å
O ×2 at 0.5164 0.2500 0.3287; neighbours 1 B at 1.39 Å, 1 Cu at 1.95 Å, 3 Na at 2.31–2.53 Å
O ×4 at 0.7799 0.9170 0.1768; neighbours 1 S at 1.47 Å, 1 Cu at 2.37 Å, 3 Na at 2.50–2.88 Å
O ×2 at 0.4303 0.7500 0.0413; neighbours 1 S at 1.49 Å, 1 Cu at 2.01 Å, 2 Na at 2.75 Å
O ×2 at 0.1340 0.2500 0.0613; neighbours 1 S at 1.47 Å, 1 Cu at 2.07 Å, 2 Na at 2.45 Å
Volume 155.8 Å³ per formula unit, formation energy -2439 kJ/mol

### Na2CuBSO7
Space group P2_1/m (No. 11), 24 atoms in the conventional cell
Cell: a = 4.925 Å, b = 7.241 Å, c = 8.656 Å, β = 92.68 °
Na ×4 at 0.2508 0.5106 0.7718; neighbours 7 O at 2.22–2.91 Å
Cu ×2 at 0.7863 0.2500 0.6515; neighbours 6 O at 1.84–2.42 Å
B ×2 at 0.7272 0.2500 0.9226; neighbours 3 O at 1.29–1.41 Å
S ×2 at 0.7248 0.7500 0.5831; neighbours 4 O at 1.45–1.51 Å
O ×2 at 0.3061 0.7500 0.9301; neighbours 1 B at 1.29 Å, 2 Na at 2.22 Å
O ×2 at 0.9678 0.2500 0.8423; neighbours 1 B at 1.40 Å, 1 Cu at 1.84 Å, 2 Na at 2.44 Å
O ×2 at 0.5309 0.2500 0.7993; neighbours 1 B at 1.41 Å, 1 Cu at 1.84 Å, 2 Na at 2.34 Å
O ×4 at 0.7952 0.9165 0.6695; neighbours 1 S at 1.45 Å, 1 Cu at 2.42 Å, 2 Na at 2.43–2.91 Å
O ×2 at 0.1423 0.2500 0.5677; neighbours 1 S at 1.49 Å, 1 Cu at 1.93 Å, 2 Na at 2.62 Å
O ×2 at 0.4228 0.7500 0.5449; neighbours 1 S at 1.51 Å, 1 Cu at 1.95 Å, 2 Na at 2.78 Å
Volume 154.2 Å³ per formula unit, formation energy -2057 kJ/mol

### Cu3BO5
Space group P2_1/c (No. 14), 36 atoms in the conventional cell
Cell: a = 3.234 Å, b = 11.760 Å, c = 9.604 Å, β = 102.56 °
Cu ×2 at 0.0000 0.5000 0.5000; neighbours 4 O at 1.94 Å
Cu ×4 at 0.5862 0.1159 0.2289; neighbours 5 O at 1.91–2.35 Å
Cu ×4 at 0.0678 0.2179 0.4900; neighbours 4 O at 1.82–1.86 Å
Cu ×2 at 0.5000 0.5000 0.0000; neighbours 6 O at 1.91–2.40 Å
B ×4 at 0.5533 0.3633 0.2674; neighbours 3 O at 1.36–1.38 Å
O ×4 at 0.0850 0.1493 0.0880; neighbours 4 Cu at 1.82–2.35 Å
O ×4 at 0.0308 0.0830 0.3909; neighbours 4 Cu at 1.84–2.40 Å
O ×4 at 0.5367 0.4606 0.3417; neighbours 1 B at 1.36 Å, 2 Cu at 1.94 Å
O ×4 at 0.6483 0.2608 0.3358; neighbours 1 B at 1.38 Å, 2 Cu at 1.85–1.98 Å
O ×4 at 0.4761 0.3623 0.1201; neighbours 1 B at 1.38 Å, 2 Cu at 1.86–2.00 Å
Volume 89.1 Å³ per formula unit, formation energy -1085 kJ/mol

---

CuB5 polymorphs (±4 kJ/mol)

A) Pbca, 55.7 Å³ per formula unit, relative energy 24.0 kJ/mol
   Cu: 5 B at 2.00–2.65 Å, 3 Cu at 2.57–3.24 Å
   B: 4 to 6 B at 1.67–1.93 Å, 0 to 3 Cu at 2.00–2.65 Å
B) Pbcm, 54.7 Å³ per formula unit, relative energy 0.0 kJ/mol
   Cu: 4 to 10 B at 2.05–2.61 Å, 1 to 3 Cu at 2.75–2.94 Å
   B: 4 to 6 B at 1.62–1.99 Å, 1 to 2 Cu at 2.05–2.61 Å